Polymorphs of Li3Cr3P4O16 (computed, ±17 kJ/mol)

1) C2/c, 304.9 Å³ per formula unit, energy above the lowest 0.0 kJ/mol
   Li: 3 to 4 O at 1.87–2.41 Å
   Cr: 6 O at 1.92–2.04 Å
   P: 4 O at 1.50–1.58 Å
   O: 1 P at 1.50–1.58 Å, 0 to 2 Cr at 1.92–2.04 Å, 0 to 2 Li at 1.87–2.41 Å
2) P1, 287.4 Å³ per formula unit, energy above the lowest 23.2 kJ/mol
   Li: 5 O at 1.80–2.19 Å
   Cr: 5 to 6 O at 1.87–2.14 Å
   P: 4 O at 1.47–1.60 Å
   O: 1 P at 1.47–1.60 Å, 0 to 2 Cr at 1.87–2.14 Å, 0 to 2 Li at 1.80–2.19 Å
3) P1, 293.2 Å³ per formula unit, energy above the lowest 218.3 kJ/mol
   Li: 4 to 6 O at 1.88–2.42 Å
   Cr: 5 to 6 O at 1.87–2.05 Å
   P: 4 O at 1.48–1.62 Å
   O: 1 P at 1.48–1.62 Å, 0 to 2 Cr at 1.87–2.05 Å, 0 to 2 Li at 1.88–2.42 Å
4) P2_1, 287.5 Å³ per formula unit, energy above the lowest 29.4 kJ/mol
   Li: 5 O at 1.82–2.17 Å
   Cr: 5 to 6 O at 1.88–2.16 Å
   P: 4 O at 1.47–1.60 Å
   O: 1 P at 1.47–1.60 Å, 0 to 2 Li at 1.82–2.17 Å, 0 to 2 Cr at 1.88–2.16 Å
5) P2_1, 267.8 Å³ per formula unit, energy above the lowest 151.0 kJ/mol
   Li: 4 to 5 O at 1.91–2.32 Å
   Cr: 5 to 6 O at 1.87–2.30 Å
   P: 4 O at 1.50–1.56 Å
   O: 1 P at 1.50–1.56 Å, 0 to 2 Li at 1.91–2.32 Å, 0 to 2 Cr at 1.87–2.30 Å

* * *

Polymorphs of Li3Cr3VO8 (±2 kcal/mol)

A) P1, 138.9 Å³ per formula unit, energy above the lowest 0.0 kcal/mol; a = 5.090 Å, b = 7.639 Å, c = 7.671 Å, α = 81.6 °, β = 70.6 °, γ = 84.1 °
   Li: 6 O at 2.03–2.25 Å
   V: 6 O at 1.85–2.05 Å
   Cr: 6 O at 1.94–2.05 Å
   O: 1 to 3 Cr at 1.94–2.05 Å, 2 to 3 Li at 2.03–2.25 Å, 0 to 2 V at 1.85–2.05 Å

B) C2/m, 139.1 Å³ per formula unit, energy above the lowest 0.8 kcal/mol; a = 9.954 Å, b = 5.821 Å, c = 5.876 Å, β = 125.2 °
   Li: 6 O at 2.09–2.15 Å
   V: 6 O at 1.88–1.94 Å
   Cr: 6 O at 1.98–2.01 Å
   O: 2 to 3 Cr at 1.98–2.01 Å, 2 to 3 Li at 2.09–2.15 Å, 0 to 1 V at 1.88–1.94 Å

C) P-1, 138.4 Å³ per formula unit, energy above the lowest 4.0 kcal/mol; a = 5.734 Å, b = 5.776 Å, c = 5.799 Å, α = 60.6 °, β = 90.0 °, γ = 60.6 °
   Li: 6 O at 2.09–2.19 Å
   V: 6 O at 1.89–1.99 Å
   Cr: 6 O at 1.95–2.01 Å
   O: 2 to 3 Cr at 1.95–2.01 Å, 2 to 3 Li at 2.09–2.19 Å, 0 to 1 V at 1.89–1.99 Å

D) C2/c, 138.2 Å³ per formula unit, energy above the lowest 1.2 kcal/mol; a = 10.052 Å, b = 5.800 Å, c = 10.090 Å, β = 110.0 °
   Li: 6 O at 2.08–2.18 Å
   V: 6 O at 1.88–1.94 Å
   Cr: 6 O at 1.98–2.01 Å
   O: 2 to 3 Cr at 1.98–2.01 Å, 2 to 3 Li at 2.08–2.18 Å, 0 to 1 V at 1.88–1.94 Å

* * *

Polymorphs of Li3CrB2O6 (±7 meV/atom)

A) P2_1/c, 103.1 Å³ per formula unit, energy above the lowest 0 meV/atom; a = 5.194 Å, b = 8.409 Å, c = 10.574 Å, β = 116.7 °
   Li: 5 O at 1.85–2.32 Å
   Cr: 6 O at 1.93–2.09 Å
   B: 3 O at 1.36–1.40 Å
   O: 1 B at 1.36–1.40 Å, 2 to 4 Li at 1.85–2.32 Å, 1 Cr at 1.93–2.09 Å

B) P-1, 105.0 Å³ per formula unit, energy above the lowest 33 meV/atom; a = 5.174 Å, b = 5.656 Å, c = 7.287 Å, α = 80.3 °, β = 88.6 °, γ = 87.9 °
   Li: 4 to 5 O at 1.85–2.24 Å
   Cr: 6 O at 1.90–2.15 Å
   B: 3 O at 1.35–1.42 Å
   O: 1 B at 1.35–1.42 Å, 0 to 2 Cr at 1.90–2.15 Å, 2 to 4 Li at 1.85–2.24 Å

C) P2_1/c, 108.8 Å³ per formula unit, energy above the lowest 10 meV/atom; a = 8.891 Å, b = 5.806 Å, c = 9.422 Å, β = 116.5 °
   Li: 4 O at 1.84–2.03 Å
   Cr: 6 O at 1.97–2.03 Å
   B: 3 O at 1.35–1.39 Å
   O: 1 B at 1.35–1.39 Å, 2 Li at 1.84–2.03 Å, 1 Cr at 1.97–2.03 Å